## Relaxed crystal structures (calculated, ±5 kJ/mol per atom)

K13Na2W7N19
Space group P-1 (No. 2), 82 atoms in the conventional cell
Cell: a = 6.655 Å, b = 12.401 Å, c = 19.166 Å, α = 90.28 °, β = 94.38 °, γ = 99.58 °
K ×2 at 0.9258 0.0243 0.3964; neighbours 6 N at 2.70–3.15 Å
K ×2 at 0.8726 0.9185 0.8938; neighbours 6 N at 2.76–3.12 Å
K ×2 at 0.1134 0.3331 0.2000; neighbours 6 N at 2.73–3.31 Å
K ×2 at 0.9599 0.3410 0.0152; neighbours 6 N at 2.77–3.38 Å
K ×2 at 0.5948 0.8951 0.5317; neighbours 5 N at 2.81–3.02 Å
K ×2 at 0.2379 0.7420 0.6253; neighbours 6 N at 2.68–3.42 Å
K ×2 at 0.7174 0.0760 0.0049; neighbours 5 N at 2.71–3.11 Å
K ×2 at 0.7722 0.7760 0.2778; neighbours 5 N at 2.69–3.35 Å
K ×2 at 0.7198 0.0139 0.2036; neighbours 5 N at 2.69–3.18 Å
K ×2 at 0.5937 0.4759 0.2836; neighbours 5 N at 2.78–3.05 Å
K ×2 at 0.1591 0.8203 0.1722; neighbours 5 N at 2.69–3.22 Å
K ×2 at 0.3764 0.8589 0.3529; neighbours 6 N at 2.65–3.07 Å
K ×2 at 0.5045 0.3797 0.5575; neighbours 7 N at 2.74–3.48 Å
Na ×2 at 0.5986 0.3676 0.8515; neighbours 4 N at 2.40–2.66 Å
Na ×1 at 0.0000 0.5000 0.5000; neighbours 2 N at 2.35 Å
Na ×1 at 0.5000 0.5000 0.0000; neighbours 2 N at 2.51 Å
W ×2 at 0.7478 0.6549 0.6100; neighbours 4 N at 1.78–1.93 Å
W ×2 at 0.4105 0.7444 0.8705; neighbours 4 N at 1.77–1.93 Å
W ×2 at 0.6811 0.7868 0.0526; neighbours 4 N at 1.80–1.97 Å
W ×2 at 0.8601 0.5455 0.1369; neighbours 4 N at 1.78–1.90 Å
W ×2 at 0.1379 0.5955 0.3021; neighbours 4 N at 1.78–1.93 Å
W ×2 at 0.3261 0.1117 0.2816; neighbours 4 N at 1.80–1.98 Å
W ×2 at 0.0169 0.2394 0.5478; neighbours 4 N at 1.79–1.97 Å
N ×2 at 0.1306 0.9952 0.2564; neighbours 1 W at 1.81 Å, 6 K at 2.74–3.35 Å
N ×2 at 0.9218 0.8784 0.0545; neighbours 1 W at 1.80 Å, 6 K at 2.71–3.26 Å
N ×2 at 0.3760 0.6594 0.2726; neighbours 1 W at 1.78 Å, 1 Na at 2.42 Å, 5 K at 2.78–3.35 Å
N ×2 at 0.8170 0.1266 0.5195; neighbours 1 W at 1.81 Å, 6 K at 2.81–3.25 Å
N ×2 at 0.5152 0.3929 0.4153; neighbours 1 W at 1.78 Å, 4 K at 2.68–2.89 Å
N ×2 at 0.4271 0.1926 0.2002; neighbours 2 W at 1.89–1.96 Å, 3 K at 2.76–3.18 Å
N ×2 at 0.9117 0.4738 0.9012; neighbours 1 W at 1.78 Å, 1 Na at 2.40 Å, 3 K at 2.77–3.11 Å
N ×2 at 0.5370 0.0643 0.3289; neighbours 1 W at 1.80 Å, 5 K at 2.65–2.94 Å
N ×2 at 0.8434 0.5508 0.6732; neighbours 2 W at 1.90–1.93 Å, 4 K at 2.79–3.48 Å
N ×2 at 0.4888 0.1621 0.8906; neighbours 1 W at 1.81 Å, 1 Na at 2.66 Å, 3 K at 2.69–2.92 Å
N ×2 at 0.0725 0.3954 0.7715; neighbours 2 W at 1.89–1.93 Å, 3 K at 2.71–3.10 Å
N ×2 at 0.7635 0.8134 0.4156; neighbours 1 W at 1.79 Å, 5 K at 2.69–2.90 Å
N ×2 at 0.5620 0.7783 0.9570; neighbours 2 W at 1.88–1.94 Å, 2 K at 2.82–2.93 Å
N ×2 at 0.8102 0.1933 0.1265; neighbours 1 W at 1.77 Å, 5 K at 2.69–2.94 Å
N ×2 at 0.2109 0.2089 0.3440; neighbours 2 W at 1.87–1.98 Å, 4 K at 2.95–3.24 Å
N ×2 at 0.1028 0.3346 0.4708; neighbours 2 W at 1.90–1.95 Å, 1 Na at 2.35 Å, 2 K at 2.84–3.01 Å
N ×2 at 0.2818 0.3616 0.9188; neighbours 2 W at 1.89–1.97 Å, 2 Na at 2.51–2.54 Å, 1 K at 2.91 Å
N ×2 at 0.0763 0.6751 0.3780; neighbours 2 W at 1.86–1.97 Å, 3 K at 2.84–3.14 Å
N ×2 at 0.6788 0.4107 0.1428; neighbours 2 W at 1.90–1.93 Å, 3 K at 2.94–3.38 Å
Volume 777.5 Å³ per formula unit, formation energy -1704 kJ/mol

KNa2WN3
Space group Pca2_1 (No. 29), 56 atoms in the conventional cell
Cell: a = 12.298 Å, b = 6.250 Å, c = 12.136 Å
K ×4 at 0.7044 0.9019 0.2497; neighbours 5 N at 2.76–3.55 Å
K ×4 at 0.0280 0.4074 0.4929; neighbours 6 N at 2.92–3.26 Å
Na ×4 at 0.6197 0.3718 0.2410; neighbours 5 N at 2.43–3.05 Å
Na ×4 at 0.9712 0.0013 0.3750; neighbours 4 N at 2.32–2.45 Å
Na ×4 at 0.5375 0.0448 0.6244; neighbours 5 N at 2.39–3.05 Å
Na ×4 at 0.7735 0.7360 0.5007; neighbours 4 N at 2.44–2.68 Å
W ×4 at 0.8798 0.4720 0.2525; neighbours 4 N at 1.81–1.95 Å
W ×4 at 0.7525 0.2264 0.5005; neighbours 4 N at 1.82–1.95 Å
N ×4 at 0.7892 0.4226 0.3817; neighbours 2 W at 1.95 Å, 2 Na at 2.44–2.71 Å, 2 K at 3.23–3.55 Å
N ×4 at 0.7059 0.4036 0.6224; neighbours 2 W at 1.94 Å, 3 Na at 2.59–3.05 Å, 1 K at 2.94 Å
N ×4 at 0.0037 0.3147 0.2585; neighbours 1 W at 1.81 Å, 3 Na at 2.40–2.45 Å, 2 K at 2.82–2.92 Å
N ×4 at 0.6473 0.0386 0.4584; neighbours 1 W at 1.82 Å, 3 Na at 2.40–2.50 Å, 2 K at 2.76–3.18 Å
N ×4 at 0.8701 0.0713 0.5436; neighbours 1 W at 1.82 Å, 4 Na at 2.39–3.05 Å, 2 K at 2.87–2.93 Å
N ×4 at 0.9203 0.7496 0.2437; neighbours 1 W at 1.81 Å, 3 Na at 2.32–2.57 Å, 2 K at 2.82–3.26 Å
Volume 116.6 Å³ per formula unit, formation energy -301 kJ/mol

KNiN
Space group Pnma (No. 62), 12 atoms in the conventional cell
Cell: a = 10.327 Å, b = 3.463 Å, c = 5.986 Å
K ×4 at 0.6573 0.2500 0.0678; neighbours 4 N at 2.85–3.08 Å
Ni ×4 at 0.5561 0.2500 0.5849; neighbours 3 N at 1.81–2.02 Å, 2 Ni at 2.32 Å
N ×4 at 0.9265 0.2500 0.1685; neighbours 3 Ni at 1.81–2.02 Å, 4 K at 2.85–3.08 Å
Volume 53.5 Å³ per formula unit, formation energy 23 kJ/mol

K3NiN5O10
Space group P2_1 (No. 4), 38 atoms in the conventional cell
Cell: a = 7.037 Å, b = 10.854 Å, c = 7.135 Å, β = 97.92 °
K ×2 at 0.7711 0.2512 0.3136; neighbours 10 O at 2.66–2.95 Å
K ×2 at 0.2732 0.5090 0.1926; neighbours 10 O at 2.77–3.55 Å
K ×2 at 0.7261 0.4925 0.8072; neighbours 9 O at 2.77–3.41 Å
Ni ×2 at 0.2401 0.2513 0.7094; neighbours 2 N at 2.02 Å, 2 O at 2.09–2.11 Å
N ×2 at 0.9979 0.2516 0.8316; neighbours 2 O at 1.23–1.26 Å, 1 Ni at 2.02 Å
N ×2 at 0.4343 0.2511 0.9471; neighbours 2 O at 1.24 Å, 1 Ni at 2.03 Å
N ×2 at 0.3167 0.2511 0.3745; neighbours 2 O at 1.25 Å
N ×2 at 0.2230 0.4440 0.6983; neighbours 2 O at 1.24 Å
N ×2 at 0.7776 0.5587 0.3017; neighbours 2 O at 1.24 Å
O ×2 at 0.5009 0.1529 0.0185; neighbours 1 N at 1.24 Å, 3 K at 2.77–2.84 Å
O ×2 at 0.4992 0.8492 0.9811; neighbours 1 N at 1.24 Å, 3 K at 2.77–2.84 Å
O ×2 at 0.8396 0.2507 0.7253; neighbours 1 N at 1.26 Å, 3 K at 2.83–2.91 Å
O ×2 at 0.1486 0.2514 0.4181; neighbours 1 N at 1.26 Å, 1 Ni at 2.09 Å, 3 K at 2.66–3.41 Å
O ×2 at 0.1210 0.5023 0.7976; neighbours 1 N at 1.25 Å, 3 K at 2.79–2.94 Å
O ×2 at 0.8787 0.5007 0.2013; neighbours 1 N at 1.25 Å, 3 K at 2.79–2.95 Å
O ×2 at 0.4426 0.2511 0.5172; neighbours 1 N at 1.25 Å, 1 Ni at 2.11 Å, 1 K at 2.89 Å
O ×2 at 0.3093 0.5042 0.5879; neighbours 1 N at 1.24 Å, 3 K at 2.80–3.13 Å
O ×2 at 0.6926 0.4983 0.4128; neighbours 1 N at 1.24 Å, 3 K at 2.79–3.15 Å
O ×2 at 0.9971 0.2530 0.0042; neighbours 1 N at 1.23 Å, 4 K at 2.89–3.55 Å
Volume 269.9 Å³ per formula unit, formation energy -1472 kJ/mol

K2NiPbN6O12
Space group Fm-3 (No. 202), 88 atoms in the conventional cell
Cell: a = 10.473 Å
K ×8 at 0.7500 0.7500 0.2500; neighbours 12 O at 3.05 Å
Ni ×4 at 0.5000 0.5000 0.0000; neighbours 6 N at 2.07 Å
Pb ×4 at 0.5000 0.5000 0.5000; neighbours 12 O at 2.74 Å
N ×24 at 0.5000 0.6972 0.0000; neighbours 2 O at 1.25 Å, 1 Ni at 2.07 Å
O ×48 at 0.2587 0.8982 0.0000; neighbours 1 N at 1.25 Å, 1 Pb at 2.74 Å, 2 K at 3.05 Å
Volume 287.2 Å³ per formula unit, formation energy -1429 kJ/mol

K4N2O5
Space group Cmcm (No. 63), 44 atoms in the conventional cell
Cell: a = 7.660 Å, b = 6.932 Å, c = 15.341 Å
K ×8 at 0.2772 0.9932 0.2500; neighbours 6 O at 2.59–3.22 Å
K ×8 at 0.0000 0.8124 0.9148; neighbours 7 O at 2.53–2.97 Å
N ×8 at 0.0000 0.7217 0.1246; neighbours 2 O at 1.27 Å
O ×16 at 0.1405 0.2108 0.9067; neighbours 1 N at 1.27 Å, 5 K at 2.84–3.22 Å
O ×4 at 0.0000 0.7934 0.7500; neighbours 6 K at 2.53–2.62 Å
Volume 203.6 Å³ per formula unit, formation energy -1117 kJ/mol

K3NO
Space group P1 (No. 1), 25 atoms in the conventional cell
Cell: a = 5.013 Å, b = 5.017 Å, c = 24.641 Å, α = 84.78 °, β = 88.89 °, γ = 87.93 °
K ×1 at 0.9256 0.0267 0.1818; neighbours 2 O at 2.56–2.60 Å, 3 N at 2.99–3.35 Å
K ×1 at 0.8428 0.0736 0.0315; neighbours 2 O at 2.64–2.68 Å, 2 N at 2.86–3.42 Å
K ×1 at 0.0808 0.9459 0.8105; neighbours 2 O at 2.53–2.59 Å, 2 N at 3.11–3.18 Å
K ×1 at 0.0952 0.9285 0.5718; neighbours 2 O at 2.64 Å, 2 N at 3.02–3.11 Å
K ×1 at 0.1066 0.0162 0.4279; neighbours 2 O at 2.63–2.65 Å, 2 N at 3.03–3.12 Å
K ×1 at 0.5048 0.5950 0.2164; neighbours 2 O at 2.56–2.60 Å, 3 N at 3.05–3.30 Å
K ×1 at 0.4295 0.6563 0.9669; neighbours 2 O at 2.65 Å, 2 N at 2.76–3.28 Å
K ×1 at 0.5047 0.3854 0.7874; neighbours 2 O at 2.53–2.59 Å, 3 N at 2.94–3.34 Å
K ×1 at 0.5071 0.3356 0.6309; neighbours 2 O at 2.62–2.64 Å, 2 N at 2.86–3.47 Å
K ×1 at 0.5369 0.6027 0.3679; neighbours 2 O at 2.62–2.65 Å, 2 N at 2.90–3.34 Å
K ×1 at 0.1623 0.5349 0.0968; neighbours 2 O at 2.61–2.67 Å, 2 N at 2.80 Å
K ×1 at 0.9501 0.3739 0.9051; neighbours 2 O at 2.60–2.66 Å, 2 N at 2.79–2.84 Å
K ×1 at 0.9812 0.6226 0.6969; neighbours 2 O at 2.60–2.66 Å, 2 N at 2.84 Å
K ×1 at 0.8225 0.4789 0.4997; neighbours 2 O at 2.67 Å, 2 N at 2.74–2.80 Å
K ×1 at 0.0296 0.3294 0.3009; neighbours 2 O at 2.59–2.69 Å, 2 N at 2.81 Å
N ×1 at 0.5892 0.9802 0.5004; neighbours 6 K at 2.74–3.12 Å
N ×1 at 0.4064 0.0207 0.1080; neighbours 7 K at 2.80–3.42 Å
N ×1 at 0.4541 0.1236 0.8987; neighbours 6 K at 2.76–3.28 Å
N ×1 at 0.4694 0.8795 0.7087; neighbours 7 K at 2.84–3.47 Å
N ×1 at 0.5388 0.0820 0.2928; neighbours 7 K at 2.81–3.35 Å
O ×1 at 0.0133 0.5116 0.1992; neighbours 6 K at 2.56–2.61 Å
O ×1 at 0.9281 0.5886 0.9999; neighbours 6 K at 2.64–2.68 Å
O ×1 at 0.9949 0.4601 0.7999; neighbours 6 K at 2.53–2.60 Å
O ×1 at 0.0050 0.4182 0.6012; neighbours 6 K at 2.62–2.67 Å
O ×1 at 0.0326 0.5301 0.3986; neighbours 6 K at 2.62–2.69 Å
Volume 123.3 Å³ per formula unit, formation energy -44 kJ/mol

KNO2
Space group Cm (No. 8), 8 atoms in the conventional cell
Cell: a = 6.996 Å, b = 5.723 Å, c = 4.033 Å, β = 118.24 °
K ×2 at 0.9899 0.0000 0.9693; neighbours 6 O at 2.73–2.83 Å
N ×2 at 0.5161 0.0000 0.5385; neighbours 2 O at 1.26 Å
O ×4 at 0.4128 0.8147 0.3992; neighbours 1 N at 1.26 Å, 3 K at 2.73–2.83 Å
Volume 71.1 Å³ per formula unit, formation energy -385 kJ/mol

## Relaxed crystal structures (±0.03 eV/atom)

KNO2
Space group Cm (No. 8), 8 atoms in the conventional cell
Cell: a = 7.164 Å, b = 5.748 Å, c = 4.014 Å, β = 120.09 °
K ×2 at 0.4887 0.5000 0.9736; neighbours 6 O at 2.73–2.84 Å
N ×2 at 0.0190 0.5000 0.5295; neighbours 2 O at 1.26 Å
O ×4 at 0.9123 0.3153 0.4013; neighbours 1 N at 1.26 Å, 3 K at 2.73–2.84 Å
Volume 71.5 Å³ per formula unit, formation energy -0.997 eV/atom

KNO2
Space group P2_1/c (No. 14), 16 atoms in the conventional cell
Cell: a = 4.396 Å, b = 9.556 Å, c = 6.953 Å, β = 108.20 °
K ×4 at 0.5858 0.1410 0.2894; neighbours 7 O at 2.73–3.49 Å
N ×4 at 0.0718 0.4117 0.3161; neighbours 2 O at 1.26 Å
O ×4 at 0.7907 0.4117 0.1960; neighbours 1 N at 1.26 Å, 4 K at 2.73–3.49 Å
O ×4 at 0.1588 0.3001 0.4129; neighbours 1 N at 1.26 Å, 3 K at 2.75–2.84 Å
Volume 69.4 Å³ per formula unit, formation energy -0.997 eV/atom

K3NO3
Space group I4cm (No. 108), 28 atoms in the conventional cell
Cell: a = 7.150 Å, c = 10.380 Å
K ×8 at 0.3120 0.8120 0.4877; neighbours 6 O at 2.61–3.13 Å
K ×4 at 0.0000 0.0000 0.2482; neighbours 6 O at 2.56–2.94 Å
N ×4 at 0.0000 0.5000 0.2132; neighbours 2 O at 1.26 Å
O ×8 at 0.6051 0.8949 0.2778; neighbours 1 N at 1.26 Å, 6 K at 2.94–3.13 Å
O ×4 at 0.5000 0.5000 0.0016; neighbours 6 K at 2.56–2.63 Å
Volume 132.7 Å³ per formula unit, formation energy -1.090 eV/atom

K8N3O
Space group R-3 (No. 148), 36 atoms in the conventional cell
Cell: a = 9.247 Å, c = 11.688 Å
K ×18 at 0.1909 0.8598 0.0893; neighbours 3 N at 2.62–3.01 Å, 1 O at 2.85 Å
K ×6 at 0.3333 0.6667 0.3988; neighbours 1 O at 2.71 Å, 3 N at 2.92 Å
N ×9 at 0.8333 0.6667 0.1667; neighbours 8 K at 2.62–3.01 Å
O ×3 at 0.3333 0.6667 0.1667; neighbours 8 K at 2.71–2.85 Å
Volume 288.5 Å³ per formula unit, formation energy 0.193 eV/atom

KNO3
Space group Pnma (No. 62), 20 atoms in the conventional cell
Cell: a = 7.375 Å, b = 5.518 Å, c = 6.685 Å
K ×4 at 0.9853 0.7500 0.8110; neighbours 11 O at 2.74–3.02 Å
N ×4 at 0.8469 0.7500 0.3697; neighbours 3 O at 1.24 Å
O ×8 at 0.7013 0.0539 0.9481; neighbours 1 N at 1.25 Å, 4 K at 2.84–3.02 Å
O ×4 at 0.4456 0.7500 0.2811; neighbours 1 N at 1.24 Å, 3 K at 2.74–2.81 Å
Volume 68.0 Å³ per formula unit, formation energy -1.054 eV/atom

KNO3
Space group R3m (No. 160), 15 atoms in the conventional cell
Cell: a = 5.394 Å, c = 8.741 Å
K ×3 at 0.3333 0.6667 0.6812; neighbours 9 O at 2.76–2.85 Å
N ×3 at 0.3333 0.6667 0.1168; neighbours 3 O at 1.25 Å
O ×9 at 0.4672 0.5328 0.1153; neighbours 1 N at 1.25 Å, 3 K at 2.76–2.85 Å
Volume 73.4 Å³ per formula unit, formation energy -1.052 eV/atom
Same arrangement of atoms: AgNO3, RbNO3

KNO3
Space group P2_1/m (No. 11), 10 atoms in the conventional cell
Cell: a = 4.593 Å, b = 5.284 Å, c = 6.539 Å, β = 106.33 °
K ×2 at 0.0951 0.2500 0.7670; neighbours 9 O at 2.70–2.89 Å
N ×2 at 0.4959 0.7500 0.7571; neighbours 3 O at 1.25 Å
O ×4 at 0.6301 0.9551 0.8130; neighbours 1 N at 1.25 Å, 3 K at 2.73–2.89 Å
O ×2 at 0.7770 0.2500 0.3504; neighbours 1 N at 1.25 Å, 3 K at 2.70–2.86 Å
Volume 76.1 Å³ per formula unit, formation energy -1.047 eV/atom

KNO2
Space group Imm2 (No. 44), 8 atoms in the conventional cell
Cell: a = 4.009 Å, b = 5.766 Å, c = 6.216 Å
K ×2 at 0.5000 0.0000 0.4708; neighbours 6 O at 2.75–2.84 Å
N ×2 at 0.5000 0.0000 0.0027; neighbours 2 O at 1.26 Å
O ×4 at 0.5000 0.1839 0.8944; neighbours 1 N at 1.26 Å, 3 K at 2.75–2.84 Å
Volume 71.8 Å³ per formula unit, formation energy -0.997 eV/atom